Lowest-energy products of mixtures of solids, 0 K (computed)

PbO2 + ThO2: no products of lower energy found
InF3 + YbF3: no products of lower energy found
CoBr2 + PBr3: no products of lower energy found
TlI + AsI3: no products of lower energy found
Ce2Se3 + Nd -> 2 CeSe + NdSe   -169 ± 20 kJ/mol
Yb2S3 + Sb2S3: no products of lower energy found
Rb2S + CoS -> Rb2CoS2   -65 ± 11 kJ/mol
As2O5 + 5 Sr -> 2 As + 5 SrO   -2053 ± 20 kJ/mol